## Relaxed crystal structures (computed, machine-learned potential, ±1.2 kcal/mol per atom)

CdF2
Space group Pnma (No. 62), 12 atoms in the conventional cell
Cell: a = 5.780 Å, b = 3.541 Å, c = 6.873 Å
Cd ×4 at 0.2459 0.7500 0.6065; neighbours 7 F at 2.24–2.35 Å
F ×4 at 0.1404 0.7500 0.9201; neighbours 4 Cd at 2.24–2.29 Å
F ×4 at 0.0133 0.7500 0.3385; neighbours 3 Cd at 2.28–2.35 Å
Volume 35.2 Å³ per formula unit, formation energy -166 kcal/mol

---

LiCdFeF6
Space group P-31c (No. 163), 18 atoms in the conventional cell
Cell: a = 5.086 Å, c = 9.510 Å
Li ×2 at 0.3333 0.6667 0.7500; neighbours 6 F at 2.00 Å
Cd ×2 at 0.0000 0.0000 0.5000; neighbours 6 F at 2.23 Å
Fe ×2 at 0.6667 0.3333 0.7500; neighbours 6 F at 1.92 Å
F ×12 at 0.6514 0.0111 0.6378; neighbours 1 Fe at 1.92 Å, 1 Li at 2.00 Å, 1 Cd at 2.23 Å
Volume 106.5 Å³ per formula unit, formation energy -558 kcal/mol
Same arrangement of atoms: HoCrTeO6, LiPdGaF6, YCrTeO6, PrCrTeO6

---

CdGaH14O7F5
Space group P-1 (No. 2), 56 atoms in the conventional cell
Cell: a = 5.862 Å, b = 9.307 Å, c = 9.924 Å, α = 107.03 °, β = 101.93 °, γ = 95.44 °
Cd ×2 at 0.5817 0.3215 0.2518; neighbours 6 O at 2.23–2.33 Å
Ga ×2 at 0.9496 0.1778 0.7542; neighbours 5 F at 1.86–1.91 Å, 1 O at 2.00 Å
H ×2 at 0.0917 0.4075 0.5850; neighbours 1 O at 0.97 Å
H ×2 at 0.2115 0.0942 0.5776; neighbours 1 O at 0.98 Å
H ×2 at 0.6118 0.8294 0.2677; neighbours 1 O at 0.98 Å
H ×2 at 0.2576 0.5123 0.9266; neighbours 1 O at 0.97 Å
H ×2 at 0.2058 0.5164 0.2491; neighbours 1 O at 0.98 Å
H ×2 at 0.6140 0.8540 0.5848; neighbours 1 O at 0.98 Å
H ×2 at 0.6768 0.3145 0.9780; neighbours 1 O at 0.97 Å
H ×2 at 0.1742 0.3908 0.0974; neighbours 1 O at 0.98 Å
H ×2 at 0.6838 0.6197 0.4710; neighbours 1 O at 0.98 Å
H ×2 at 0.9602 0.7091 0.7408; neighbours 1 O at 0.97 Å
H ×2 at 0.6450 0.9971 0.8719; neighbours 1 O at 0.97 Å
H ×2 at 0.7433 0.9187 0.9860; neighbours 1 O at 0.98 Å
H ×2 at 0.3780 0.7451 0.4868; neighbours 1 O at 0.98 Å
H ×2 at 0.9256 0.1250 0.2361; neighbours 1 O at 0.98 Å
O ×2 at 0.2315 0.4604 0.5713; neighbours 2 H at 0.97 Å, 1 Cd at 2.26 Å
O ×2 at 0.3727 0.0969 0.1051; neighbours 2 H at 0.97 Å, 1 Cd at 2.23 Å
O ×2 at 0.7723 0.5878 0.7973; neighbours 2 H at 0.98 Å, 1 Cd at 2.33 Å
O ×2 at 0.2341 0.1727 0.6723; neighbours 2 H at 0.98 Å, 1 Ga at 2.00 Å
O ×2 at 0.9259 0.2317 0.2896; neighbours 2 H at 0.97 Å, 1 Cd at 2.26 Å
O ×2 at 0.3448 0.6106 0.9358; neighbours 2 H at 0.97 Å, 1 Cd at 2.24 Å
O ×2 at 0.4801 0.2463 0.4371; neighbours 2 H at 0.98 Å, 1 Cd at 2.31 Å
F ×2 at 0.1470 0.6852 0.3467; neighbours 1 Ga at 1.90 Å
F ×2 at 0.9329 0.9495 0.1440; neighbours 1 Ga at 1.86 Å
F ×2 at 0.2079 0.9872 0.4113; neighbours 1 Ga at 1.88 Å
F ×2 at 0.6682 0.1701 0.8214; neighbours 1 Ga at 1.91 Å
F ×2 at 0.9028 0.6523 0.0849; neighbours 1 Ga at 1.87 Å
Volume 249.7 Å³ per formula unit, formation energy -993 kcal/mol

---

CdGdTi2O6F
Space group Ima2 (No. 46), 44 atoms in the conventional cell
Cell: a = 6.909 Å, b = 9.933 Å, c = 7.807 Å
Gd ×4 at 0.2500 0.2760 0.7296; neighbours 2 F at 2.25–2.27 Å, 6 O at 2.33–2.86 Å
Ti ×4 at 0.2500 0.7299 0.7829; neighbours 6 O at 1.81–2.70 Å
Ti ×4 at 0.5000 0.0000 0.9953; neighbours 6 O at 1.89–2.04 Å
Cd ×4 at 0.0000 0.0000 0.5737; neighbours 4 O at 2.26–2.31 Å, 2 F at 2.29 Å
O ×8 at 0.5511 0.3693 0.6686; neighbours 2 Ti at 1.91 Å, 1 Gd at 2.33 Å
O ×4 at 0.7500 0.5781 0.4958; neighbours 2 Ti at 1.89 Å, 2 Gd at 2.33–2.86 Å
O ×8 at 0.0419 0.8640 0.8028; neighbours 2 Ti at 1.97–2.04 Å, 1 Cd at 2.26 Å, 1 Gd at 2.52 Å
O ×4 at 0.2500 0.6363 0.9824; neighbours 2 Ti at 1.81–2.70 Å, 2 Cd at 2.31 Å
F ×4 at 0.7500 0.6395 0.9969; neighbours 2 Gd at 2.25–2.27 Å, 2 Cd at 2.29 Å
Volume 133.9 Å³ per formula unit, formation energy -782 kcal/mol

---

CdH5N2F3
Space group Pnma (No. 62), 44 atoms in the conventional cell
Cell: a = 14.007 Å, b = 4.427 Å, c = 6.849 Å
Cd ×4 at 0.4591 0.7500 0.6795; neighbours 5 F at 2.16–2.29 Å, 1 N at 2.29 Å
H ×8 at 0.6114 0.9379 0.9210; neighbours 1 N at 1.03 Å
H ×8 at 0.6860 0.9405 0.6191; neighbours 1 N at 1.04 Å
H ×4 at 0.7486 0.7500 0.7915; neighbours 1 N at 1.03 Å
N ×4 at 0.6046 0.7500 0.8328; neighbours 2 H at 1.03 Å, 1 N at 1.44 Å, 1 Cd at 2.29 Å
N ×4 at 0.6874 0.7500 0.7076; neighbours 3 H at 1.03 Å, 1 N at 1.44 Å
F ×4 at 0.4639 0.2500 0.6153; neighbours 3 Cd at 2.26–2.29 Å
F ×4 at 0.3236 0.7500 0.5112; neighbours 1 Cd at 2.22 Å
F ×4 at 0.3729 0.7500 0.9414; neighbours 1 Cd at 2.16 Å
Volume 106.2 Å³ per formula unit, formation energy -274 kcal/mol

---

CdH20N6OF2
Space group P3_121 (No. 152), 90 atoms in the conventional cell
Cell: a = 6.828 Å, c = 17.580 Å
Cd ×3 at 0.4644 0.4644 0.0000; neighbours 6 N at 2.34–2.40 Å
H ×6 at 0.8753 0.6881 0.0987; neighbours 1 N at 1.02 Å
H ×6 at 0.9399 0.6509 0.0113; neighbours 1 N at 1.02 Å
H ×6 at 0.8237 0.4337 0.0710; neighbours 1 N at 1.02 Å
H ×6 at 0.2275 0.0533 0.0859; neighbours 1 N at 1.02 Å
H ×6 at 0.2578 0.9825 0.9985; neighbours 1 N at 1.02 Å
H ×6 at 0.4734 0.0815 0.0586; neighbours 1 N at 1.02 Å
H ×6 at 0.2412 0.6358 0.0961; neighbours 1 N at 1.01 Å
H ×6 at 0.3407 0.5304 0.1587; neighbours 1 N at 1.02 Å
H ×6 at 0.5093 0.7787 0.1172; neighbours 1 N at 1.02 Å
H ×6 at 0.9101 0.0475 0.1341; neighbours 1 O at 0.99 Å
N ×6 at 0.8261 0.5780 0.0544; neighbours 3 H at 1.02 Å, 1 Cd at 2.39 Å
N ×6 at 0.3377 0.0948 0.0416; neighbours 3 H at 1.02 Å, 1 Cd at 2.34 Å
N ×6 at 0.3772 0.6194 0.1090; neighbours 3 H at 1.01 Å, 1 Cd at 2.40 Å
O ×3 at 0.0000 0.0039 0.1667; neighbours 2 H at 0.99 Å
F ×6 at 0.1111 0.7546 0.9175
Volume 236.6 Å³ per formula unit, formation energy -445 kcal/mol

---

CdHOF
Space group Pmn2_1 (No. 31), 8 atoms in the conventional cell
Cell: a = 3.426 Å, b = 5.474 Å, c = 4.800 Å
Cd ×2 at 0.5000 0.7657 0.7513; neighbours 3 O at 2.23 Å, 3 F at 2.31 Å
H ×2 at 0.5000 0.2296 0.6795; neighbours 1 O at 0.97 Å
O ×2 at 0.0000 0.8804 0.0202; neighbours 1 H at 0.97 Å, 3 Cd at 2.23 Å
F ×2 at 0.0000 0.6012 0.4890; neighbours 3 Cd at 2.31 Å
Volume 45.0 Å³ per formula unit, formation energy -158 kcal/mol

---

CdSn2H12O6F6
Space group P-1 (No. 2), 27 atoms in the conventional cell
Cell: a = 6.710 Å, b = 7.096 Å, c = 7.119 Å, α = 78.01 °, β = 70.91 °, γ = 79.96 °
Cd ×1 at 0.0000 0.0000 0.0000; neighbours 6 O at 2.26–2.31 Å
Sn ×2 at 0.3371 0.3732 0.3260; neighbours 3 F at 2.05–2.07 Å
H ×2 at 0.3679 0.8134 0.0906; neighbours 1 O at 0.98 Å
H ×2 at 0.7389 0.7048 0.0925; neighbours 1 O at 0.98 Å
H ×2 at 0.9101 0.6223 0.2045; neighbours 1 O at 0.98 Å
H ×2 at 0.2635 0.9507 0.2534; neighbours 1 O at 0.98 Å
H ×2 at 0.8821 0.2541 0.2834; neighbours 1 O at 0.98 Å
H ×2 at 0.7603 0.0722 0.3818; neighbours 1 O at 0.98 Å
O ×2 at 0.8226 0.7400 0.1666; neighbours 2 H at 0.98 Å, 1 Cd at 2.27 Å
O ×2 at 0.2326 0.8699 0.1731; neighbours 2 H at 0.98 Å, 1 Cd at 2.26 Å
O ×2 at 0.7981 0.1675 0.2586; neighbours 2 H at 0.98 Å, 1 Cd at 2.31 Å
F ×2 at 0.4215 0.3165 0.0354; neighbours 1 Sn at 2.06 Å
F ×2 at 0.0330 0.4168 0.2997; neighbours 1 Sn at 2.07 Å
F ×2 at 0.2940 0.0851 0.4054; neighbours 1 Sn at 2.05 Å
Volume 311.2 Å³ per formula unit, formation energy -964 kcal/mol